# Relaxed crystal structures (computed, machine-learned potential, ±0.03 eV per atom)

### NbNO
Space group C2/m (No. 12), 24 atoms in the conventional cell
Cell: a = 12.976 Å, b = 3.849 Å, c = 6.750 Å, β = 107.75 °
Nb ×4 at 0.6055 0.5000 0.2167
Nb ×4 at 0.6869 0.5000 0.8104
N ×4 at 0.5529 0.5000 0.8615
N ×4 at 0.7584 0.5000 0.1456
O ×4 at 0.6353 0.0000 0.2102
O ×4 at 0.6416 0.5000 0.5079
Volume 40.1 Å³ per formula unit, formation energy -5.26 eV per formula unit

---

### Sr2NbN2O2
Space group I4/mmm (No. 139), 14 atoms in the conventional cell
Cell: a = 4.014 Å, c = 12.868 Å
Sr ×4 at 0.5000 0.5000 0.8502
Nb ×2 at 0.5000 0.5000 0.5000
N ×4 at 0.5000 0.0000 0.5000
O ×4 at 0.5000 0.5000 0.6615
Volume 103.7 Å³ per formula unit, formation energy -13.30 eV per formula unit
Same arrangement of atoms: Ba2CuS2Cl2, Ba2CuS2Br2, Sr2CuS2Cl2